Crystal structures (calculated, ±0.05 eV per atom)

### SrMg14V
Space group P-6m2 (No. 187), 16 atoms in the conventional cell
Cell: a = 6.520 Å, c = 10.335 Å
Sr ×1 at 0.6667 0.3333 0.5000; neighbours 12 Mg at 3.26–3.35 Å
Mg ×3 at 0.6601 0.8300 0.0000; neighbours 10 Mg at 3.06–3.32 Å, 2 V at 3.26 Å
Mg ×3 at 0.6815 0.8408 0.5000; neighbours 10 Mg at 3.11–3.41 Å, 2 Sr at 3.26 Å
Mg ×6 at 0.8328 0.1672 0.2319; neighbours 1 V at 3.04 Å, 10 Mg at 3.06–3.33 Å, 1 Sr at 3.35 Å
Mg ×2 at 0.3333 0.6667 0.2614; neighbours 12 Mg at 3.15–3.27 Å
V ×1 at 0.6667 0.3333 0.0000; neighbours 12 Mg at 3.04–3.26 Å
Volume 380.5 Å³ per formula unit, formation energy 2.06 eV per formula unit

### Ba6MgP6O21
Space group Amm2 (No. 38), 68 atoms in the conventional cell
Cell: a = 7.119 Å, b = 16.765 Å, c = 9.190 Å
Ba ×4 at 0.5000 0.8063 0.8109; neighbours 10 O at 2.87–3.09 Å
Ba ×2 at 0.5000 0.0000 0.4154; neighbours 11 O at 2.79–3.32 Å
Ba ×4 at 0.0000 0.8436 0.1191; neighbours 9 O at 2.70–2.97 Å
Ba ×2 at 0.0000 0.0000 0.7048; neighbours 10 O at 2.85–3.28 Å
Mg ×2 at 0.0000 0.5000 0.8288; neighbours 2 O at 2.05 Å
P ×8 at 0.2198 0.6692 0.0083; neighbours 4 O at 1.51–1.62 Å
P ×4 at 0.2857 0.0000 0.0134; neighbours 4 O at 1.51–1.60 Å
O ×8 at 0.2967 0.7488 0.0602; neighbours 1 P at 1.52 Å, 3 Ba at 2.70–2.88 Å
O ×8 at 0.2407 0.6600 0.8457; neighbours 1 P at 1.51 Å, 3 Ba at 2.70–3.32 Å
O ×8 at 0.2929 0.6000 0.0979; neighbours 1 P at 1.51 Å, 3 Ba at 2.79–2.91 Å
O ×8 at 0.2457 0.5754 0.4280; neighbours 1 P at 1.51 Å, 3 Ba at 2.83–2.98 Å
O ×4 at 0.1886 0.0000 0.1610; neighbours 1 P at 1.52 Å, 1 Mg at 2.05 Å, 3 Ba at 2.97–3.22 Å
O ×4 at 0.0000 0.8228 0.5532; neighbours 2 P at 1.62 Å, 2 Ba at 2.85–3.28 Å
O ×2 at 0.5000 0.0000 0.0645; neighbours 2 P at 1.60 Å, 1 Ba at 3.22 Å
Volume 548.4 Å³ per formula unit, formation energy -100.48 eV per formula unit

### ZnCuHg4As7S12
Space group P1 (No. 1), 75 atoms in the conventional cell
Cell: a = 8.975 Å, b = 9.286 Å, c = 22.727 Å, α = 99.99 °, β = 93.66 °, γ = 106.30 °
Zn: neighbours 4 S at 2.30–2.58 Å
Cu: neighbours 3 to 4 S at 2.25–2.39 Å
Hg: neighbours 3 to 5 S at 2.41–2.94 Å
As: neighbours 0 to 3 As at 2.40–2.57 Å, 0 to 3 S at 2.17–2.39 Å
S: neighbours 0 to 2 As at 2.17–2.39 Å, 0 to 3 Hg at 2.41–2.94 Å, 0 to 1 Zn at 2.30–2.58 Å, 0 to 1 Cu at 2.25–2.39 Å
Volume 592.5 Å³ per formula unit, formation energy -4.10 eV per formula unit

### KLaVWO6
Space group F-43m (No. 216), 40 atoms in the conventional cell
Cell: a = 7.821 Å
K ×4 at 0.7500 0.2500 0.2500; neighbours 12 O at 2.77 Å
La ×4 at 0.2500 0.2500 0.2500; neighbours 12 O at 2.77 Å
V ×4 at 0.5000 0.5000 0.0000; neighbours 6 O at 1.98 Å
W ×4 at 0.0000 0.5000 0.0000; neighbours 6 O at 1.93 Å
O ×24 at 0.2472 0.0000 0.5000; neighbours 1 W at 1.93 Å, 1 V at 1.98 Å, 2 K at 2.77 Å, 2 La at 2.77 Å
Volume 119.6 Å³ per formula unit, formation energy -27.23 eV per formula unit

### K2InSbBr6
Space group Fm-3m (No. 225), 40 atoms in the conventional cell
Cell: a = 11.444 Å
K ×8 at 0.7500 0.2500 0.7500; neighbours 12 Br at 4.05 Å
In ×4 at 0.0000 0.0000 0.0000; neighbours 6 Br at 2.95 Å
Sb ×4 at 0.0000 0.5000 0.0000; neighbours 6 Br at 2.78 Å
Br ×24 at 0.7425 0.0000 0.0000; neighbours 1 Sb at 2.78 Å, 1 In at 2.95 Å, 4 K at 4.05 Å
Volume 374.7 Å³ per formula unit, formation energy -11.18 eV per formula unit

### In3B
Space group Fm-3m (No. 225), 16 atoms in the conventional cell
Cell: a = 6.973 Å
In ×8 at 0.7500 0.7500 0.7500; neighbours 10 In at 3.02–3.49 Å
In ×4 at 0.0000 0.0000 0.0000; neighbours 8 In at 3.02 Å
B ×4 at 0.5000 0.0000 0.0000
Volume 84.8 Å³ per formula unit, formation energy 3.49 eV per formula unit